## Ca2Bi2O5 polymorphs (calculated, ±7 meV/atom)

a) Pbam, 141.4 Å³ per formula unit, relative energy 186 meV/atom
   Ca: 7 O at 2.36–2.75 Å
   Bi: 5 O at 2.07–2.68 Å
   O: 2 Bi at 2.07–2.68 Å, 2 to 4 Ca at 2.36–2.75 Å

b) P-1, 146.7 Å³ per formula unit, relative energy 0 meV/atom
   Ca: 6 to 7 O at 2.25–3.11 Å
   Bi: 3 to 4 O at 2.03–2.75 Å
   O: 1 to 3 Bi at 2.03–2.75 Å, 1 to 4 Ca at 2.25–3.11 Å

* * *

## Ca2Bi3O8 polymorphs

a) P1, 190.1 Å³ per formula unit, relative energy 0 meV/atom; a = 6.735 Å, b = 7.073 Å, c = 9.166 Å, α = 82.7 °, β = 90.0 °, γ = 61.6 °
   Ca: 6 to 8 O at 2.27–3.05 Å
   Bi: 6 to 8 O at 2.01–2.89 Å
   O: 2 to 4 Bi at 2.01–2.89 Å, 0 to 3 Ca at 2.27–3.05 Å

b) C2, 208.2 Å³ per formula unit, relative energy 38 meV/atom; a = 11.565 Å, b = 6.708 Å, c = 5.773 Å, β = 111.6 °
   Ca: 6 O at 2.36–2.49 Å
   Bi: 6 O at 2.08–2.42 Å
   O: 2 to 3 Bi at 2.08–2.42 Å, 1 to 2 Ca at 2.36–2.49 Å

* * *

## Ca2BiSbO6 polymorphs (±1.5 kcal/mol)

1) P2_1/m, 135.3 Å³ per formula unit, energy above the lowest 0.0 kcal/mol; a = 5.689 Å, b = 8.054 Å, c = 5.906 Å, β = 90.5 °
   Ca (0.991, 0.250, 0.558): 8 O at 2.33–2.86 Å
   Ca (0.509, 0.250, 0.055): 8 O at 2.24–2.82 Å
   Bi (0.000, 0.500, 0.000): 6 O at 2.21–2.37 Å
   Sb (0.500, 0.500, 0.500): 6 O at 1.96–2.13 Å
   O (0.213, 0.559, 0.666): 1 Sb at 1.97 Å, 3 Ca at 2.33–2.86 Å, 1 Bi at 2.37 Å
   O (0.340, 0.943, 0.215): 1 Sb at 1.96 Å, 1 Bi at 2.35 Å, 3 Ca at 2.39–2.82 Å
   O (0.613, 0.750, 0.552): 2 Sb at 2.13 Å, 2 Ca at 2.35–2.43 Å
   O (0.138, 0.250, 0.927): 2 Bi at 2.21 Å, 2 Ca at 2.24–2.33 Å
2) P4/mnc, 138.6 Å³ per formula unit, energy above the lowest 11.9 kcal/mol; a = 5.748 Å, c = 8.393 Å
   Ca (0.500, 0.000, 0.750): 8 O at 2.50–2.88 Å
   Bi (0.500, 0.500, 0.500): 6 O at 2.23–2.32 Å
   Sb (0.500, 0.500, 0.000): 6 O at 1.96 Å
   O (0.500, 0.500, 0.766): 1 Sb at 1.96 Å, 1 Bi at 2.23 Å, 4 Ca at 2.88 Å
   O (0.688, 0.143, 0.500): 1 Sb at 1.98 Å, 1 Bi at 2.32 Å, 2 Ca at 2.50 Å
3) Fm-3m, 146.1 Å³ per formula unit, energy above the lowest 48.5 kcal/mol; a = 8.361 Å
   Ca (0.250, 0.750, 0.250): 12 O at 2.96 Å
   Bi (0.500, 0.000, 0.000): 6 O at 2.23 Å
   Sb (0.500, 0.000, 0.500): 6 O at 1.95 Å
   O (0.267, 0.000, 0.500): 1 Sb at 1.95 Å, 1 Bi at 2.23 Å, 4 Ca at 2.96 Å

* * *

## Ca2CdBr6O12 polymorphs (±14 kJ/mol)

A) P1, 405.2 Å³ per formula unit, relative energy 0.0 kJ/mol
   Ca: 6 to 7 O at 2.32–2.63 Å
   Cd: 4 O at 2.27–2.43 Å
   Br: 1 to 2 O at 1.71–1.83 Å
   O: 0 to 1 Br at 1.71–1.83 Å, 0 to 1 Cd at 2.27–2.43 Å, 0 to 2 Ca at 2.32–2.63 Å, 0 to 1 O at 1.21 Å

B) Cc, 443.4 Å³ per formula unit, relative energy 228.8 kJ/mol
   Ca: 5 O at 2.25–2.65 Å
   Cd: 2 O at 2.05–2.07 Å
   Br: 1 to 2 O at 1.70–1.82 Å
   O: 0 to 1 Br at 1.70–1.82 Å, 0 to 2 Ca at 2.25–2.65 Å, 0 to 1 O at 1.20 Å, 0 to 1 Cd at 2.05–2.07 Å

* * *

## Ca2CdN2 polymorphs (±7 meV/atom)

a) P2_1/c, 81.8 Å³ per formula unit, relative energy 88 meV/atom; a = 6.903 Å, b = 7.398 Å, c = 6.405 Å, β = 90.6 °
   Ca (0.863, 0.360, 0.907): 4 N at 2.34–2.63 Å
   Ca (0.488, 0.131, 0.741): 6 N at 2.46–2.86 Å
   Cd (0.186, 0.398, 0.574): 3 N at 2.20–2.28 Å
   N (0.757, 0.874, 0.581): 2 Cd at 2.25–2.28 Å, 5 Ca at 2.38–2.86 Å
   N (0.694, 0.365, 0.588): 1 Cd at 2.20 Å, 5 Ca at 2.34–2.62 Å

b) I4/mmm, 85.5 Å³ per formula unit, relative energy 0 meV/atom; a = 3.564 Å, c = 13.467 Å
   Ca (0.000, 0.000, 0.331): 5 N at 2.40–2.53 Å
   Cd (0.500, 0.500, 0.500): 2 N at 2.05 Å
   N (0.500, 0.500, 0.652): 1 Cd at 2.05 Å, 5 Ca at 2.40–2.53 Å

* * *

## Ca2CdTl polymorphs (±0.6 kcal/mol)

1) Fm-3m, 110.5 Å³ per formula unit, relative energy 0.0 kcal/mol
   Ca: 4 Tl at 3.30 Å, 4 Cd at 3.30 Å, 6 Ca at 3.81 Å
   Tl: 8 Ca at 3.30 Å
   Cd: 8 Ca at 3.30 Å

2) P4/mmm, 110.9 Å³ per formula unit, relative energy 0.7 kcal/mol
   Ca: 4 Cd at 3.30 Å, 4 Tl at 3.31 Å, 6 Ca at 3.80–3.85 Å
   Tl: 8 Ca at 3.31 Å
   Cd: 8 Ca at 3.30 Å